Crystal structure (computed, ±0.7 kcal/mol per atom)

AgSbS16F6
Space group C2/c (No. 15), 96 atoms in the conventional cell
Cell: a = 17.184 Å, b = 7.808 Å, c = 15.551 Å, β = 102.70 °
Ag ×4 at 0.5000 0.6669 0.2500; neighbours 4 S at 2.71–2.73 Å
Sb ×4 at 0.0000 0.5000 0.5000; neighbours 6 F at 1.88 Å
S ×8 at 0.3160 0.4018 0.0769; neighbours 2 S at 2.06 Å
S ×8 at 0.1433 0.1443 0.4403; neighbours 2 S at 2.05 Å
S ×8 at 0.4043 0.7098 0.6719; neighbours 2 S at 2.05–2.06 Å
S ×8 at 0.3314 0.2998 0.8359; neighbours 2 S at 2.06 Å
S ×8 at 0.4177 0.5126 0.3581; neighbours 2 S at 2.06 Å, 1 Ag at 2.71 Å
S ×8 at 0.1339 0.6411 0.7553; neighbours 2 S at 2.06 Å, 1 Ag at 2.73 Å
S ×8 at 0.1300 0.7954 0.2102; neighbours 2 S at 2.05–2.07 Å
S ×8 at 0.2951 0.8109 0.1222; neighbours 2 S at 2.05 Å
F ×8 at 0.0184 0.2677 0.9792; neighbours 1 Sb at 1.88 Å
F ×8 at 0.3899 0.9641 0.9615; neighbours 1 Sb at 1.88 Å
F ×8 at 0.4923 0.0567 0.6159; neighbours 1 Sb at 1.89 Å
Volume 508.8 Å³ per formula unit, formation energy -410 kcal/mol